Relaxed crystal structures (calculated, machine-learned potential, ±0.05 eV per atom)

KMgNi2H3Se2O10
Space group P1 (No. 1), 19 atoms in the conventional cell
Cell: a = 5.751 Å, b = 5.852 Å, c = 7.600 Å, α = 105.32 °, β = 95.96 °, γ = 117.16 °
K ×1 at 0.5857 0.0917 0.5044; neighbours 11 O at 2.57–3.54 Å
Mg ×1 at 0.9743 0.8064 0.3045; neighbours 6 O at 1.99–2.15 Å
Ni ×1 at 0.9982 0.4891 0.9708; neighbours 5 O at 1.89–2.12 Å
Ni ×1 at 0.5039 0.9763 0.0038; neighbours 6 O at 1.96–2.17 Å
H ×1 at 0.7135 0.3797 0.2229; neighbours 1 O at 0.97 Å
H ×1 at 0.2889 0.4500 0.7153; neighbours 1 O at 1.00 Å
H ×1 at 0.4262 0.4705 0.9102; neighbours 1 O at 0.98 Å
Se ×1 at 0.9140 0.8454 0.7363; neighbours 4 O at 1.63–1.67 Å
Se ×1 at 0.1403 0.3258 0.3060; neighbours 3 O at 1.67–1.74 Å
O ×1 at 0.7689 0.7613 0.5149; neighbours 1 Se at 1.63 Å, 1 Mg at 2.09 Å, 2 K at 2.60–3.54 Å
O ×1 at 0.2224 0.2307 0.4831; neighbours 1 Se at 1.69 Å, 1 Mg at 2.15 Å, 2 K at 2.57–3.40 Å
O ×1 at 0.2434 0.0005 0.7898; neighbours 1 Se at 1.63 Å, 1 Ni at 2.17 Å, 1 K at 3.07 Å
O ×1 at 0.7896 0.5631 0.7857; neighbours 1 Se at 1.64 Å, 1 Ni at 2.01 Å, 1 K at 2.64 Å
O ×1 at 0.8192 0.0346 0.2136; neighbours 1 Se at 1.74 Å, 1 Ni at 2.12 Å, 1 Mg at 2.12 Å, 1 K at 2.73 Å
O ×1 at 0.0824 0.5706 0.4242; neighbours 1 Se at 1.67 Å, 1 Mg at 2.11 Å, 2 K at 2.94–3.22 Å
O ×1 at 0.6884 0.4049 0.1029; neighbours 1 H at 0.97 Å, 2 Ni at 2.06–2.10 Å, 1 Mg at 2.15 Å
O ×1 at 0.3231 0.5391 0.8537; neighbours 2 H at 0.98–1.00 Å, 2 Ni at 2.09–2.17 Å
O ×1 at 0.8115 0.0556 0.8488; neighbours 1 Se at 1.67 Å, 2 Ni at 2.12–2.17 Å, 1 K at 2.90 Å
O ×1 at 0.2326 0.8496 0.1445; neighbours 2 Ni at 1.89–1.96 Å, 1 Mg at 1.99 Å, 1 K at 2.79 Å
Volume 211.8 Å³ per formula unit, formation energy -24.99 eV per formula unit

K2MgH8P4O16
Space group P-1 (No. 2), 31 atoms in the conventional cell
Cell: a = 6.796 Å, b = 7.332 Å, c = 7.538 Å, α = 80.76 °, β = 72.01 °, γ = 82.54 °
K ×2 at 0.6150 0.2398 0.7959; neighbours 10 O at 2.74–3.38 Å
Mg ×1 at 0.0000 0.0000 0.0000; neighbours 6 O at 2.04–2.09 Å
P ×2 at 0.2501 0.6828 0.7399; neighbours 4 O at 1.49–1.61 Å
P ×2 at 0.8205 0.7784 0.7466; neighbours 4 O at 1.49–1.60 Å
H ×2 at 0.5481 0.7755 0.5719; neighbours 1 O at 1.01 Å
H ×2 at 0.7428 0.5509 0.9665; neighbours 1 O at 1.01 Å
H ×2 at 0.8714 0.8285 0.3592; neighbours 1 O at 0.98 Å
H ×2 at 0.8835 0.6897 0.2187; neighbours 1 O at 0.98 Å
O ×2 at 0.2370 0.8205 0.8698; neighbours 1 P at 1.49 Å, 1 Mg at 2.04 Å, 1 K at 2.94 Å
O ×2 at 0.4345 0.7094 0.5567; neighbours 1 H at 1.01 Å, 1 P at 1.56 Å, 1 K at 2.74 Å
O ×2 at 0.2482 0.4836 0.8274; neighbours 1 P at 1.50 Å, 1 K at 2.84 Å
O ×2 at 0.0618 0.7264 0.6485; neighbours 2 P at 1.60 Å, 1 K at 3.38 Å
O ×2 at 0.7975 0.8958 0.8979; neighbours 1 P at 1.50 Å, 1 Mg at 2.05 Å, 2 K at 2.76–3.19 Å
O ×2 at 0.7333 0.8620 0.5901; neighbours 1 P at 1.49 Å, 1 K at 3.28 Å
O ×2 at 0.7255 0.5891 0.8368; neighbours 1 H at 1.01 Å, 1 P at 1.57 Å, 2 K at 2.85–3.32 Å
O ×2 at 0.9468 0.7964 0.2336; neighbours 2 H at 0.98 Å, 1 Mg at 2.09 Å, 1 K at 2.90 Å
Volume 351.4 Å³ per formula unit, formation energy -64.67 eV per formula unit

K2Mg3H20P4O24
Space group P2_1/c (No. 14), 106 atoms in the conventional cell
Cell: a = 7.475 Å, b = 6.609 Å, c = 20.131 Å, β = 93.34 °
K ×4 at 0.7334 0.0212 0.4428; neighbours 9 O at 2.70–3.54 Å
Mg ×2 at 0.5000 0.0000 0.0000; neighbours 6 O at 2.02–2.11 Å
Mg ×4 at 0.7344 0.9466 0.2640; neighbours 6 O at 2.04–2.17 Å
P ×4 at 0.5644 0.2233 0.1455; neighbours 4 O at 1.51–1.62 Å
P ×4 at 0.9620 0.1718 0.1534; neighbours 4 O at 1.51–1.61 Å
H ×4 at 0.5682 0.8397 0.1156; neighbours 1 O at 0.98 Å
H ×4 at 0.6506 0.5744 0.2058; neighbours 1 O at 0.98 Å
H ×4 at 0.6448 0.3413 0.3070; neighbours 1 O at 0.97 Å
H ×4 at 0.6870 0.7144 0.0712; neighbours 1 O at 0.98 Å
H ×4 at 0.8317 0.4865 0.4523; neighbours 1 O at 0.98 Å
H ×4 at 0.8427 0.0776 0.0264; neighbours 1 O at 0.99 Å
H ×4 at 0.8499 0.3257 0.3009; neighbours 1 O at 0.97 Å
H ×4 at 0.8519 0.5982 0.2327; neighbours 1 O at 0.97 Å
H ×4 at 0.9236 0.5652 0.1088; neighbours 1 O at 0.97 Å
H ×4 at 0.9441 0.7853 0.0829; neighbours 1 O at 0.98 Å
O ×4 at 0.5180 0.8982 0.3188; neighbours 1 P at 1.51 Å, 1 Mg at 2.04 Å, 1 K at 3.00 Å
O ×4 at 0.4938 0.2056 0.0741; neighbours 1 P at 1.51 Å, 1 Mg at 2.02 Å, 1 K at 2.70 Å
O ×4 at 0.5610 0.0237 0.1830; neighbours 1 P at 1.52 Å, 1 Mg at 2.09 Å
O ×4 at 0.5678 0.7753 0.0719; neighbours 2 H at 0.98 Å, 1 Mg at 2.11 Å, 2 K at 2.81–3.54 Å
O ×4 at 0.7614 0.4233 0.4861; neighbours 2 H at 0.98 Å, 1 Mg at 2.05 Å, 1 K at 2.80 Å
O ×4 at 0.7441 0.2456 0.3087; neighbours 2 H at 0.97 Å, 1 Mg at 2.17 Å, 1 K at 3.08 Å
O ×4 at 0.7461 0.6725 0.2159; neighbours 2 H at 0.97 Å, 1 Mg at 2.06 Å
O ×4 at 0.7727 0.2876 0.1437; neighbours 2 P at 1.61 Å
O ×4 at 0.9057 0.8438 0.3396; neighbours 1 P at 1.51 Å, 1 Mg at 2.05 Å, 1 K at 2.77 Å
O ×4 at 0.9099 0.6476 0.0690; neighbours 2 H at 0.97 Å, 2 K at 2.82–3.01 Å
O ×4 at 0.9569 0.0392 0.2150; neighbours 1 P at 1.52 Å, 1 Mg at 2.08 Å
O ×4 at 0.0165 0.5459 0.4086; neighbours 1 P at 1.52 Å
Volume 496.4 Å³ per formula unit, formation energy -99.60 eV per formula unit

KMg2H31P2O23
Space group P1 (No. 1), 59 atoms in the conventional cell
Cell: a = 6.235 Å, b = 6.451 Å, c = 12.477 Å, α = 88.48 °, β = 82.63 °, γ = 87.01 °
K ×1 at 0.5625 0.4628 0.2906; neighbours 11 O at 2.57–3.50 Å
Mg ×1 at 0.0174 0.4989 0.4888; neighbours 6 O at 2.03–2.12 Å
Mg ×1 at 0.5702 0.0133 0.8953; neighbours 5 O at 1.98–2.22 Å
P ×1 at 0.8860 0.9917 0.1988; neighbours 4 O at 1.53–1.56 Å
P ×1 at 0.0944 0.0591 0.7975; neighbours 4 O at 1.52–1.62 Å
H ×1 at 0.8868 0.8674 0.3967; neighbours 1 O at 0.98 Å
H ×1 at 0.1169 0.1324 0.5914; neighbours 1 O at 0.98 Å
H ×1 at 0.7835 0.3294 0.8171; neighbours 1 O at 0.97 Å
H ×1 at 0.2358 0.7488 0.1576; neighbours 1 O at 0.97 Å
H ×1 at 0.7589 0.0059 0.6560; neighbours 1 O at 0.98 Å
H ×1 at 0.2209 0.0115 0.3389; neighbours 1 O at 0.98 Å
H ×1 at 0.4530 0.6447 0.9298; neighbours 1 O at 0.99 Å
H ×1 at 0.5190 0.1237 0.0970; neighbours 1 O at 0.99 Å
H ×1 at 0.5082 0.0039 0.6680; neighbours 1 O at 0.97 Å
H ×1 at 0.4739 0.0080 0.3136; neighbours 1 O at 0.99 Å
H ×1 at 0.8672 0.5859 0.1163; neighbours 1 O at 0.98 Å
H ×1 at 0.1720 0.4525 0.8833; neighbours 1 O at 0.97 Å
H ×1 at 0.6872 0.2289 0.5263; neighbours 1 O at 0.98 Å
H ×1 at 0.3397 0.7713 0.4530; neighbours 1 O at 0.98 Å
H ×1 at 0.6819 0.6304 0.9679; neighbours 1 O at 0.98 Å
H ×1 at 0.2843 0.1215 0.0609; neighbours 1 O at 0.98 Å
H ×1 at 0.7508 0.8362 0.5103; neighbours 1 O at 0.98 Å
H ×1 at 0.2674 0.1505 0.4815; neighbours 1 O at 0.98 Å
H ×1 at 0.2865 0.4642 0.7185; neighbours 1 O at 0.97 Å
H ×1 at 0.3684 0.6245 0.5556; neighbours 1 O at 0.98 Å
H ×1 at 0.8955 0.3520 0.0762; neighbours 1 O at 0.98 Å
H ×1 at 0.0860 0.5764 0.9823; neighbours 1 O at 0.97 Å
H ×1 at 0.9734 0.4651 0.6984; neighbours 1 O at 0.98 Å
H ×1 at 0.0511 0.5680 0.2776; neighbours 1 O at 0.98 Å
H ×1 at 0.9568 0.7031 0.6722; neighbours 1 O at 0.98 Å
H ×1 at 0.0609 0.3229 0.2988; neighbours 1 O at 0.98 Å
H ×1 at 0.5640 0.3822 0.7723; neighbours 1 O at 0.98 Å
H ×1 at 0.4638 0.8349 0.1584; neighbours 1 O at 0.97 Å
H ×1 at 0.9674 0.0294 0.9750; neighbours 1 O at 1.01 Å
H ×1 at 0.8213 0.2074 0.4127; neighbours 1 O at 0.98 Å
H ×1 at 0.3692 0.6752 0.7446; neighbours 1 O at 0.97 Å
O ×1 at 0.6429 0.0519 0.2043; neighbours 1 P at 1.54 Å, 1 K at 2.88 Å
O ×1 at 0.3209 0.9752 0.8122; neighbours 1 P at 1.52 Å, 1 Mg at 2.00 Å
O ×1 at 0.6351 0.0087 0.6144; neighbours 2 H at 0.97 Å
O ×1 at 0.3540 0.9964 0.3736; neighbours 2 H at 0.98 Å, 1 K at 3.42 Å
O ×1 at 0.8280 0.4889 0.0632; neighbours 2 H at 0.98 Å, 1 K at 3.10 Å
O ×1 at 0.2076 0.5667 0.9261; neighbours 2 H at 0.97 Å
O ×1 at 0.6415 0.2778 0.8129; neighbours 2 H at 0.97 Å, 1 Mg at 2.01 Å
O ×1 at 0.3874 0.7086 0.1579; neighbours 2 H at 0.97 Å, 1 K at 2.57 Å
O ×1 at 0.8407 0.7633 0.4520; neighbours 2 H at 0.98 Å, 1 Mg at 2.06 Å, 1 K at 3.50 Å
O ×1 at 0.1820 0.2322 0.5383; neighbours 2 H at 0.98 Å, 1 Mg at 2.08 Å
O ×1 at 0.9246 0.5673 0.6466; neighbours 2 H at 0.98 Å, 1 Mg at 2.03 Å
O ×1 at 0.1039 0.4559 0.3242; neighbours 2 H at 0.98 Å, 1 Mg at 2.08 Å, 2 K at 2.84–3.45 Å
O ×1 at 0.7600 0.3098 0.4664; neighbours 2 H at 0.98 Å, 1 Mg at 2.12 Å, 1 K at 2.78 Å
O ×1 at 0.3129 0.6342 0.4859; neighbours 2 H at 0.98 Å, 1 Mg at 2.08 Å, 1 K at 2.93 Å
O ×1 at 0.5957 0.7072 0.9188; neighbours 2 H at 0.98 Å, 1 Mg at 1.99 Å
O ×1 at 0.4385 0.1333 0.0340; neighbours 2 H at 0.98 Å, 1 Mg at 1.98 Å
O ×1 at 0.9283 0.7554 0.2019; neighbours 1 P at 1.53 Å, 1 K at 3.11 Å
O ×1 at 0.0833 0.2956 0.7884; neighbours 1 P at 1.53 Å
O ×1 at 0.0075 0.0892 0.0959; neighbours 1 P at 1.54 Å
O ×1 at 0.9243 0.0011 0.9017; neighbours 1 H at 1.01 Å, 1 P at 1.62 Å, 1 Mg at 2.22 Å
O ×1 at 0.9671 0.0784 0.3011; neighbours 1 P at 1.56 Å, 1 K at 3.46 Å
O ×1 at 0.0079 0.9621 0.7033; neighbours 1 P at 1.52 Å
O ×1 at 0.4040 0.5569 0.6978; neighbours 2 H at 0.97 Å
Volume 496.9 Å³ per formula unit, formation energy -86.88 eV per formula unit

K2MgZn4H2P4O16
Space group P-1 (No. 2), 29 atoms in the conventional cell
Cell: a = 5.273 Å, b = 9.024 Å, c = 9.217 Å, α = 98.44 °, β = 100.80 °, γ = 106.51 °
K ×2 at 0.3893 0.6769 0.6583; neighbours 8 O at 2.68–3.32 Å
Mg ×1 at 0.5000 0.5000 0.0000
Zn ×2 at 0.1881 0.6182 0.2342; neighbours 4 O at 1.94–1.98 Å
Zn ×2 at 0.6574 0.8875 0.1034; neighbours 4 O at 1.93–2.06 Å
P ×2 at 0.0823 0.7646 0.9390; neighbours 4 O at 1.52–1.58 Å
P ×2 at 0.8073 0.7538 0.4038; neighbours 4 O at 1.52–1.58 Å
H ×2 at 0.9703 0.9371 0.6143; neighbours 1 O at 0.99 Å
O ×2 at 0.9791 0.3957 0.1648; neighbours 1 P at 1.52 Å, 1 Zn at 1.94 Å, 1 K at 2.76 Å
O ×2 at 0.2590 0.7683 0.0986; neighbours 1 P at 1.58 Å, 2 Zn at 1.98–2.06 Å
O ×2 at 0.7266 0.1120 0.1226; neighbours 1 P at 1.53 Å, 1 Zn at 1.93 Å, 1 K at 2.84 Å
O ×2 at 0.8205 0.7992 0.9535; neighbours 1 P at 1.52 Å, 1 Zn at 1.95 Å, 1 K at 3.03 Å
O ×2 at 0.5354 0.6218 0.3592; neighbours 1 P at 1.52 Å, 1 Zn at 1.96 Å, 2 K at 2.82–3.01 Å
O ×2 at 0.8177 0.8827 0.3125; neighbours 1 P at 1.53 Å, 1 Zn at 1.97 Å
O ×2 at 0.0407 0.6872 0.4007; neighbours 1 P at 1.52 Å, 1 Zn at 1.95 Å, 2 K at 2.75–3.32 Å
O ×2 at 0.8334 0.8309 0.5733; neighbours 1 H at 0.99 Å, 1 P at 1.58 Å, 1 K at 2.68 Å
Volume 403.7 Å³ per formula unit, formation energy -62.02 eV per formula unit

K2MgZn4H2P4O16
Space group P-1 (No. 2), 29 atoms in the conventional cell
Cell: a = 5.356 Å, b = 8.911 Å, c = 9.266 Å, α = 77.18 °, β = 78.08 °, γ = 73.73 °
K ×2 at 0.2835 0.3220 0.6858; neighbours 9 O at 2.66–3.52 Å
Mg ×1 at 0.5000 0.0000 0.5000
Zn ×2 at 0.4021 0.3902 0.2335; neighbours 4 O at 1.91–1.96 Å
Zn ×2 at 0.2004 0.1149 0.1127; neighbours 4 O at 1.92–2.03 Å
P ×2 at 0.6732 0.2397 0.9504; neighbours 4 O at 1.52–1.58 Å
P ×2 at 0.9009 0.2659 0.3980; neighbours 4 O at 1.51–1.59 Å
H ×2 at 0.9288 0.0959 0.6080; neighbours 1 O at 0.98 Å
O ×2 at 0.4270 0.6016 0.1466; neighbours 1 P at 1.52 Å, 1 Zn at 1.91 Å, 1 K at 2.71 Å
O ×2 at 0.4796 0.2316 0.1036; neighbours 1 P at 1.58 Å, 2 Zn at 1.96–2.03 Å
O ×2 at 0.3577 0.8915 0.1217; neighbours 1 P at 1.53 Å, 1 Zn at 1.92 Å, 1 K at 2.89 Å
O ×2 at 0.9541 0.2203 0.9745; neighbours 1 P at 1.52 Å, 1 Zn at 1.93 Å, 1 K at 2.99 Å
O ×2 at 0.0515 0.3934 0.3416; neighbours 1 P at 1.51 Å, 1 Zn at 1.93 Å, 2 K at 2.66–3.52 Å
O ×2 at 0.0114 0.1223 0.3192; neighbours 1 P at 1.53 Å, 1 Zn at 1.98 Å
O ×2 at 0.6091 0.3383 0.3952; neighbours 1 P at 1.52 Å, 1 Zn at 1.94 Å, 2 K at 2.89–3.14 Å
O ×2 at 0.9341 0.2067 0.5697; neighbours 1 H at 0.98 Å, 1 P at 1.59 Å, 2 K at 2.85–3.36 Å
Volume 409.0 Å³ per formula unit, formation energy -61.93 eV per formula unit